Relaxed crystal structure (computed, from a machine-learned potential, ±0.03 eV per atom)

Zn3B7BrO13
Space group Pca2_1 (No. 29), 96 atoms in the conventional cell
Cell: a = 8.520 Å, b = 8.529 Å, c = 12.061 Å
Zn ×4 at 0.2604 0.7486 0.2442; neighbours 4 O at 2.00–2.07 Å, 1 Br at 2.60 Å
Zn ×4 at 0.9847 0.4689 0.5211; neighbours 4 O at 2.01–2.09 Å, 1 Br at 2.63 Å
Zn ×4 at 0.4850 0.9684 0.5241; neighbours 4 O at 2.03–2.09 Å, 1 Br at 2.63 Å
B ×4 at 0.9985 0.4966 0.7701; neighbours 4 O at 1.45–1.49 Å
B ×4 at 0.7570 0.7533 0.5174; neighbours 4 O at 1.45–1.49 Å
B ×4 at 0.5016 0.0031 0.2708; neighbours 4 O at 1.45–1.49 Å
B ×4 at 0.9564 0.7506 0.3714; neighbours 3 O at 1.37 Å
B ×4 at 0.7463 0.5979 0.1900; neighbours 4 O at 1.44–1.55 Å
B ×4 at 0.4057 0.2496 0.8426; neighbours 4 O at 1.44–1.54 Å
B ×4 at 0.2535 0.0970 0.6907; neighbours 4 O at 1.44–1.55 Å
Br ×4 at 0.2679 0.7497 0.5293; neighbours 3 Zn at 2.60–2.63 Å
O ×4 at 0.7314 0.7499 0.2592; neighbours 3 B at 1.54 Å
O ×4 at 0.0426 0.6700 0.2943; neighbours 2 B at 1.37–1.49 Å, 1 Zn at 2.06 Å
O ×4 at 0.8825 0.6704 0.4547; neighbours 2 B at 1.37–1.49 Å, 1 Zn at 2.09 Å
O ×4 at 0.4666 0.8377 0.2915; neighbours 2 B at 1.46 Å, 1 Zn at 2.00 Å
O ×4 at 0.6777 0.6368 0.5865; neighbours 2 B at 1.45–1.46 Å, 1 Zn at 2.03 Å
O ×4 at 0.6678 0.0267 0.2495; neighbours 2 B at 1.44–1.45 Å, 1 Zn at 2.07 Å
O ×4 at 0.6415 0.8264 0.4446; neighbours 2 B at 1.45 Å, 1 Zn at 2.04 Å
O ×4 at 0.8346 0.4819 0.2509; neighbours 2 B at 1.44 Å, 1 Zn at 2.07 Å
O ×4 at 0.8291 0.8743 0.5851; neighbours 2 B at 1.45 Å, 1 Zn at 2.03 Å
O ×4 at 0.0496 0.4094 0.3649; neighbours 2 B at 1.44 Å, 1 Zn at 2.03 Å
O ×4 at 0.4621 0.0893 0.3743; neighbours 2 B at 1.37–1.49 Å, 1 Zn at 2.09 Å
O ×4 at 0.0878 0.4583 0.1711; neighbours 2 B at 1.45 Å, 1 Zn at 2.01 Å
O ×4 at 0.4110 0.0588 0.1756; neighbours 2 B at 1.45 Å, 1 Zn at 2.04 Å
Volume 219.1 Å³ per formula unit, formation energy -59.97 eV per formula unit

Relaxed crystal structures (±0.05 eV/atom)

### BPBr6
Space group Pnma (No. 62), 32 atoms in the conventional cell
Cell: a = 12.053 Å, b = 10.943 Å, c = 6.955 Å
B ×4 at 0.6473 0.2500 0.4294; neighbours 3 Br at 1.98 Å, 1 P at 1.99 Å
P ×4 at 0.6017 0.2500 0.7039; neighbours 1 B at 1.99 Å, 3 Br at 2.15 Å
Br ×4 at 0.7400 0.2500 0.8991; neighbours 1 P at 2.15 Å
Br ×4 at 0.5040 0.2500 0.2867; neighbours 1 B at 1.99 Å
Br ×8 at 0.7348 0.4018 0.3958; neighbours 1 B at 1.98 Å
Br ×8 at 0.5039 0.4088 0.7700; neighbours 1 P at 2.15 Å
Volume 229.3 Å³ per formula unit, formation energy -0.541 eV/atom

---

### BP4S3Br3
Space group P2_1/m (No. 11), 22 atoms in the conventional cell
Cell: a = 6.233 Å, b = 10.468 Å, c = 8.789 Å, β = 108.39 °
B ×2 at 0.1813 0.7500 0.7809; neighbours 1 P at 1.99 Å, 3 Br at 1.99–2.00 Å
P ×4 at 0.5493 0.3581 0.6326; neighbours 1 S at 2.11 Å, 2 P at 2.26 Å
P ×2 at 0.2471 0.7500 0.0172; neighbours 1 B at 1.99 Å, 3 S at 2.07 Å
P ×2 at 0.1258 0.7500 0.3374; neighbours 1 S at 2.10 Å, 2 P at 2.26 Å
S ×2 at 0.9612 0.7500 0.0882; neighbours 2 P at 2.07–2.10 Å
S ×4 at 0.5686 0.4062 0.8692; neighbours 2 P at 2.07–2.11 Å
Br ×2 at 0.4811 0.7500 0.7419; neighbours 1 B at 2.00 Å
Br ×4 at 0.9910 0.4093 0.2992; neighbours 1 B at 1.99 Å
Volume 272.1 Å³ per formula unit, formation energy -0.341 eV/atom

---

### Rb8Zr6BBr20
Space group Fm-3m (No. 225), 140 atoms in the conventional cell
Cell: a = 16.448 Å
Rb ×32 at 0.8603 0.8603 0.3603; neighbours 10 Br at 3.14–3.98 Å
Zr ×24 at 0.6404 0.0000 0.5000; neighbours 1 B at 2.31 Å, 5 Br at 2.72–2.86 Å
B ×4 at 0.0000 0.0000 0.0000; neighbours 6 Zr at 2.31 Å
Br ×48 at 0.5000 0.6640 0.1640; neighbours 2 Zr at 2.72 Å, 4 Rb at 3.98 Å
Br ×24 at 0.8142 0.0000 0.5000; neighbours 1 Zr at 2.86 Å, 4 Rb at 3.34 Å
Br ×8 at 0.7500 0.7500 0.2500; neighbours 4 Rb at 3.14 Å
Volume 1112.4 Å³ per formula unit, formation energy -1.790 eV/atom

---

### BSBr
Space group P2_1/c (No. 14), 36 atoms in the conventional cell
Cell: a = 13.589 Å, b = 4.019 Å, c = 17.830 Å, β = 115.76 °
B ×4 at 0.6207 0.6850 0.1667; neighbours 2 S at 1.80 Å, 1 Br at 1.91 Å
B ×4 at 0.8347 0.9607 0.2748; neighbours 2 S at 1.80 Å, 1 Br at 1.92 Å
B ×4 at 0.7599 0.9532 0.0944; neighbours 2 S at 1.80 Å, 1 Br at 1.91 Å
S ×4 at 0.7155 0.7402 0.7734; neighbours 2 B at 1.80 Å
S ×4 at 0.6302 0.7393 0.5708; neighbours 2 B at 1.80 Å
S ×4 at 0.8704 0.4280 0.6920; neighbours 2 B at 1.80 Å
Br ×4 at 0.4871 0.4782 0.1530; neighbours 1 B at 1.91 Å
Br ×4 at 0.9430 0.0715 0.3841; neighbours 1 B at 1.92 Å
Br ×4 at 0.7844 0.0490 0.9986; neighbours 1 B at 1.91 Å
Volume 73.1 Å³ per formula unit, formation energy -0.589 eV/atom

---

### Tb10B2Br15
Space group P-1 (No. 2), 27 atoms in the conventional cell
Cell: a = 8.904 Å, b = 9.719 Å, c = 10.479 Å, α = 91.10 °, β = 114.55 °, γ = 110.97 °
Tb ×2 at 0.8015 0.4118 0.2794; neighbours 1 B at 2.49 Å, 5 Br at 2.84–3.01 Å
Tb ×2 at 0.6742 0.7430 0.8188; neighbours 1 B at 2.48 Å, 5 Br at 2.84–2.99 Å
Tb ×2 at 0.5252 0.6998 0.0956; neighbours 1 B at 2.54 Å, 5 Br at 2.85–3.03 Å
Tb ×2 at 0.5861 0.0408 0.3290; neighbours 1 B at 2.54 Å, 5 Br at 2.87–3.01 Å
Tb ×2 at 0.7258 0.0758 0.0494; neighbours 2 B at 2.64–2.66 Å, 4 Br at 2.92–3.02 Å
B ×2 at 0.4674 0.8187 0.8762; neighbours 6 Tb at 2.48–2.66 Å
Br ×1 at 0.0000 0.0000 0.0000; neighbours 4 Tb at 2.88–3.02 Å
Br ×2 at 0.6458 0.8862 0.5811; neighbours 3 Tb at 2.84–3.01 Å
Br ×2 at 0.8890 0.2990 0.5370; neighbours 3 Tb at 2.84–3.01 Å
Br ×2 at 0.2847 0.7579 0.1815; neighbours 3 Tb at 2.86–2.92 Å
Br ×2 at 0.0627 0.3456 0.2307; neighbours 3 Tb at 2.85–2.99 Å
Br ×2 at 0.1588 0.0576 0.6983; neighbours 3 Tb at 2.85–2.92 Å
Br ×2 at 0.2212 0.4070 0.9410; neighbours 4 Tb at 2.91–2.95 Å
Br ×2 at 0.4056 0.4561 0.6510; neighbours 3 Tb at 2.85–3.03 Å
Volume 755.0 Å³ per formula unit, formation energy -1.734 eV/atom

---

### Tb16B4Br23
Space group C2/m (No. 12), 86 atoms in the conventional cell
Cell: a = 17.485 Å, b = 11.989 Å, c = 11.865 Å, β = 104.01 °
Tb ×4 at 0.8129 0.0000 0.7740; neighbours 1 B at 2.47 Å, 5 Br at 2.84–2.99 Å
Tb ×8 at 0.5016 0.6914 0.3472; neighbours 1 B at 2.46 Å, 5 Br at 2.82–3.01 Å
Tb ×8 at 0.3369 0.8516 0.1229; neighbours 1 B at 2.51 Å, 5 Br at 2.79–3.01 Å
Tb ×8 at 0.6504 0.8494 0.5637; neighbours 2 B at 2.56–2.63 Å, 4 Br at 2.88–3.03 Å
Tb ×4 at 0.5054 0.0000 0.6532; neighbours 3 B at 2.72–2.75 Å, 3 Br at 2.97–3.00 Å
B ×4 at 0.6673 0.0000 0.7295; neighbours 6 Tb at 2.47–2.75 Å
B ×4 at 0.5000 0.8297 0.5000; neighbours 6 Tb at 2.46–2.72 Å
Br ×2 at 0.0000 0.0000 0.5000; neighbours 4 Tb at 2.93 Å
Br ×4 at 0.9882 0.0000 0.8129; neighbours 3 Tb at 2.99–3.01 Å
Br ×4 at 0.3310 0.0000 0.6167; neighbours 3 Tb at 2.88–2.97 Å
Br ×8 at 0.6674 0.3291 0.0552; neighbours 3 Tb at 2.84–3.01 Å
Br ×8 at 0.5049 0.1648 0.1604; neighbours 3 Tb at 2.82–3.00 Å
Br ×8 at 0.1721 0.8311 0.3957; neighbours 4 Tb at 2.91–3.03 Å
Br ×8 at 0.1653 0.8377 0.7261; neighbours 3 Tb at 2.86–2.93 Å
Br ×4 at 0.3334 0.0000 0.9401; neighbours 2 Tb at 2.79 Å
Volume 1206.6 Å³ per formula unit, formation energy -1.694 eV/atom

---

### Tb3BBr3
Space group I4_132 (No. 214), 56 atoms in the conventional cell
Cell: a = 11.147 Å
Tb ×24 at 0.6250 0.6064 0.8564; neighbours 2 B at 2.59 Å, 4 Br at 2.92–3.01 Å
B ×8 at 0.6250 0.6250 0.6250; neighbours 6 Tb at 2.59 Å
Br ×24 at 0.1250 0.6148 0.6352; neighbours 4 Tb at 2.92–3.01 Å
Volume 173.1 Å³ per formula unit, formation energy -1.468 eV/atom
Same arrangement of atoms: Ce3SiI3, Ce3PBr3, La3AsBr3, Ca3SbI3

---

### BC5
Space group I-4m2 (No. 119), 12 atoms in the conventional cell
Cell: a = 2.501 Å, c = 11.390 Å
B ×2 at 0.5000 0.0000 0.7500; neighbours 4 C at 1.65 Å
C ×4 at 0.0000 0.0000 0.8443; neighbours 2 C at 1.52 Å, 2 B at 1.65 Å
C ×2 at 0.0000 0.0000 0.5000; neighbours 4 C at 1.55 Å
C ×4 at 0.0000 0.5000 0.9203; neighbours 4 C at 1.52–1.55 Å
Volume 35.6 Å³ per formula unit, formation energy 0.157 eV/atom